## Relaxed crystal structures (computed, ±0.05 eV/atom)

### Nd3Pt2
Space group R-3 (No. 148), 45 atoms in the conventional cell
Cell: a = 8.844 Å, c = 16.877 Å
Nd ×3 at 0.0000 0.0000 0.0000
Nd ×6 at 0.6667 0.3333 0.5345
Nd ×18 at 0.9223 0.5779 0.7407
Pt ×18 at 0.0715 0.3521 0.7636
Volume 127.0 Å³ per formula unit, formation energy -0.948 eV/atom

### NdPtSb
Space group P6_3mc (No. 186), 6 atoms in the conventional cell
Cell: a = 4.515 Å, c = 7.857 Å
Nd ×2 at 0.0000 0.0000 0.5006
Sb ×2 at 0.6667 0.3333 0.2344
Pt ×2 at 0.3333 0.6667 0.2889
Volume 69.4 Å³ per formula unit, formation energy -1.252 eV/atom